# Crystal structures (computed, ±1.2 kcal/mol per atom)

### Zr5AlSn3
Space group P6_3/mcm (No. 193), 18 atoms in the conventional cell
Cell: a = 8.635 Å, c = 5.857 Å
Zr ×4 at 0.6667 0.3333 0.5000; neighbours 8 Zr at 2.93–3.51 Å, 6 Sn at 3.06 Å
Zr ×6 at 0.0000 0.7298 0.7500; neighbours 2 Al at 2.75 Å, 5 Sn at 2.96–3.09 Å, 10 Zr at 3.51–4.04 Å
Al ×2 at 0.0000 0.0000 0.5000; neighbours 6 Zr at 2.75 Å, 2 Al at 2.93 Å
Sn ×6 at 0.0000 0.3854 0.7500; neighbours 9 Zr at 2.96–3.09 Å
Volume 189.1 Å³ per formula unit, formation energy -148 kcal/mol

### Ce2N2Se
Space group P-3m1 (No. 164), 5 atoms in the conventional cell
Cell: a = 3.892 Å, c = 6.906 Å
Ce ×2 at 0.6667 0.3333 0.2041; neighbours 4 N at 2.28–2.31 Å, 3 Se at 3.04 Å
Se ×1 at 0.0000 0.0000 0.5000; neighbours 6 Ce at 3.04 Å
N ×2 at 0.6667 0.3333 0.8738; neighbours 4 Ce at 2.28–2.31 Å
Volume 90.6 Å³ per formula unit, formation energy -207 kcal/mol

### Na3Ca10Mn7V12O48
Space group P1 (No. 1), 80 atoms in the conventional cell
Cell: a = 10.831 Å, b = 10.839 Å, c = 10.891 Å, α = 109.51 °, β = 109.44 °, γ = 109.22 °
Na: neighbours 8 O at 2.46–2.74 Å
Ca: neighbours 6 to 8 O at 2.26–2.59 Å
Mn: neighbours 6 O at 2.07–2.21 Å
V: neighbours 4 O at 1.69–1.82 Å
O: neighbours 1 V at 1.69–1.82 Å, 0 to 1 Mn at 2.07–2.21 Å, 1 to 3 Ca at 2.26–2.59 Å, 0 to 1 Na at 2.46–2.74 Å
Volume 987.2 Å³ per formula unit, formation energy -5073 kcal/mol

### NbP
Space group P-6m2 (No. 187), 2 atoms in the conventional cell
Cell: a = 3.306 Å, c = 3.322 Å
Nb ×1 at 0.6667 0.3333 0.0000; neighbours 6 P at 2.53 Å, 8 Nb at 3.31–3.32 Å
P ×1 at 0.3333 0.6667 0.5000; neighbours 6 Nb at 2.53 Å
Volume 31.4 Å³ per formula unit, formation energy -50 kcal/mol


# Crystal structures (±3 kJ/mol per atom)

TbCl2F
Space group C2/c (No. 15), 16 atoms in the conventional cell
Cell: a = 8.865 Å, b = 5.770 Å, c = 6.834 Å, β = 110.02 °
Tb ×4 at 0.5000 0.7340 0.7500
Cl ×8 at 0.3101 0.0249 0.8955
F ×4 at 0.5000 0.5000 0.5000
Volume 82.1 Å³ per formula unit, formation energy -1241 kJ/mol

---

Cs3BiF6
Space group R3m (No. 160), 30 atoms in the conventional cell
Cell: a = 11.841 Å, c = 9.442 Å
Cs ×9 at 0.4964 0.5036 0.4921
Bi ×3 at 0.3333 0.6667 0.6956
F ×9 at 0.8310 0.4155 0.2181
F ×9 at 0.7873 0.8937 0.1134
Volume 382.1 Å³ per formula unit, formation energy -2531 kJ/mol
Same arrangement of atoms: Rb3BiF6